## Relaxed crystal structures (computed, from a machine-learned potential, ±0.7 kcal/mol per atom)

Ba2MgNi2O6
Space group Cm (No. 8), 22 atoms in the conventional cell
Cell: a = 11.154 Å, b = 5.382 Å, c = 5.263 Å, β = 109.44 °
Ba ×2 at 0.8221 0.5000 0.7944
Ba ×2 at 0.7252 0.0000 0.1681
Mg ×2 at 0.5653 0.0000 0.5312
Ni ×2 at 0.5220 0.5000 0.5047
Ni ×2 at 0.5096 0.5000 0.0127
O ×4 at 0.9645 0.2373 0.2355
O ×2 at 0.7540 0.0000 0.6794
O ×4 at 0.5415 0.7317 0.7759
O ×2 at 0.6733 0.5000 0.3167
Volume 149.0 Å³ per formula unit, formation energy -511 kcal/mol

PrAl3B4O12
Space group C2/c (No. 15), 80 atoms in the conventional cell
Cell: a = 7.242 Å, b = 9.336 Å, c = 11.093 Å, β = 103.41 °
Pr ×4 at 0.0000 0.0380 0.7500
Al ×8 at 0.9441 0.2508 0.4712
Al ×4 at 0.0000 0.5899 0.7500
B ×8 at 0.8074 0.3157 0.7780
B ×8 at 0.2483 0.4709 0.4944
O ×8 at 0.8127 0.5410 0.2574
O ×8 at 0.0955 0.9005 0.9386
O ×8 at 0.9397 0.7557 0.3632
O ×8 at 0.1604 0.7374 0.7055
O ×8 at 0.0945 0.3978 0.4254
O ×8 at 0.2515 0.6192 0.5044
Volume 182.4 Å³ per formula unit, formation energy -1478 kcal/mol

LiCrPO5
Space group C2/c (No. 15), 64 atoms in the conventional cell
Cell: a = 13.067 Å, b = 5.147 Å, c = 10.290 Å, β = 111.84 °
Li ×4 at 0.0000 0.0106 0.2500
Li ×4 at 0.7500 0.7500 0.5000
Cr ×4 at 0.7500 0.2500 0.5000
Cr ×4 at 0.5000 0.5000 0.5000
P ×8 at 0.3742 0.0033 0.3104
O ×8 at 0.1791 0.4965 0.3495
O ×8 at 0.2893 0.9879 0.3801
O ×8 at 0.9554 0.2744 0.3586
O ×8 at 0.9343 0.7643 0.3454
O ×8 at 0.8806 0.0371 0.5306
Volume 80.3 Å³ per formula unit, formation energy -434 kcal/mol

---

## Relaxed crystal structures (±0.05 eV/atom)

Sr5Bi3
Space group P6_3/mcm (No. 193), 16 atoms in the conventional cell
Cell: a = 9.622 Å, c = 7.437 Å
Sr ×4 at 0.3333 0.6667 0.0000; neighbours 6 Bi at 3.50 Å, 8 Sr at 3.72–4.11 Å
Sr ×6 at 0.7480 0.0000 0.2500; neighbours 5 Bi at 3.30–3.95 Å, 10 Sr at 4.11–4.44 Å
Bi ×6 at 0.3910 0.0000 0.2500; neighbours 9 Sr at 3.30–3.95 Å
Volume 298.1 Å³ per formula unit, formation energy -1.041 eV/atom

Li3B2SbO6
Space group P-1 (No. 2), 24 atoms in the conventional cell
Cell: a = 4.844 Å, b = 7.581 Å, c = 8.174 Å, α = 63.39 °, β = 85.31 °, γ = 85.22 °
Li ×2 at 0.1998 0.0760 0.0655; neighbours 4 O at 1.93–2.09 Å
Li ×2 at 0.2925 0.9599 0.7340; neighbours 4 O at 1.87–2.16 Å
Li ×2 at 0.3068 0.2376 0.3547; neighbours 4 O at 1.90–1.98 Å
B ×2 at 0.1817 0.8725 0.4398; neighbours 3 O at 1.34–1.46 Å
B ×2 at 0.3116 0.6842 0.0943; neighbours 3 O at 1.32–1.41 Å
Sb ×2 at 0.2058 0.4798 0.6714; neighbours 3 O at 1.97–2.00 Å
O ×2 at 0.0722 0.1814 0.5719; neighbours 1 B at 1.35 Å, 2 Li at 1.91 Å
O ×2 at 0.1700 0.5149 0.2143; neighbours 1 B at 1.41 Å, 1 Li at 1.98 Å, 1 Sb at 1.98 Å
O ×2 at 0.1863 0.8554 0.9882; neighbours 1 B at 1.32 Å, 3 Li at 1.90–2.04 Å
O ×2 at 0.3010 0.7530 0.6178; neighbours 1 B at 1.46 Å, 2 Li at 1.94–2.16 Å, 1 Sb at 2.00 Å
O ×2 at 0.3243 0.0148 0.3054; neighbours 1 B at 1.34 Å, 3 Li at 1.87–1.94 Å
O ×2 at 0.3961 0.3379 0.9035; neighbours 1 B at 1.41 Å, 1 Sb at 1.97 Å, 1 Li at 2.09 Å
Volume 133.5 Å³ per formula unit, formation energy -2.321 eV/atom

MgZn3
Space group Pmm2 (No. 25), 4 atoms in the conventional cell
Cell: a = 2.993 Å, b = 4.442 Å, c = 4.886 Å
Mg ×1 at 0.0000 0.0000 0.3366; neighbours 10 Zn at 2.78–2.89 Å, 2 Mg at 2.99 Å
Zn ×1 at 0.0000 0.5000 0.9932; neighbours 2 Mg at 2.78 Å, 10 Zn at 2.79–2.99 Å
Zn ×1 at 0.5000 0.5000 0.5067; neighbours 8 Zn at 2.73–2.99 Å, 4 Mg at 2.80 Å
Zn ×1 at 0.5000 0.0000 0.8301; neighbours 8 Zn at 2.73–2.99 Å, 4 Mg at 2.84–2.89 Å
Volume 65.0 Å³ per formula unit, formation energy 0.001 eV/atom

Zr2CuSi4
Space group Cmcm (No. 63), 28 atoms in the conventional cell
Cell: a = 3.686 Å, b = 32.683 Å, c = 3.670 Å
Zr ×4 at 0.5000 0.3234 0.2500; neighbours 8 Si at 2.74–2.79 Å, 4 Cu at 3.02 Å, 4 Zr at 3.67–3.69 Å
Zr ×4 at 0.5000 0.0467 0.2500; neighbours 10 Si at 2.70–2.96 Å, 6 Zr at 3.56–3.69 Å
Cu ×4 at 0.0000 0.2499 0.2500; neighbours 4 Si at 2.39 Å, 4 Cu at 2.60 Å, 4 Zr at 3.02 Å
Si ×4 at 0.5000 0.4759 0.2500; neighbours 2 Si at 2.42 Å, 6 Zr at 2.70–2.96 Å
Si ×4 at 0.0000 0.1123 0.2500; neighbours 4 Si at 2.60 Å, 4 Zr at 2.79–2.83 Å
Si ×4 at 0.0000 0.3875 0.2500; neighbours 4 Si at 2.60 Å, 4 Zr at 2.79–2.83 Å
Si ×4 at 0.5000 0.2031 0.2500; neighbours 4 Cu at 2.39 Å, 4 Zr at 2.74 Å
Volume 110.5 Å³ per formula unit, formation energy -0.595 eV/atom

K2LiS2O4F2
Space group P1 (No. 1), 11 atoms in the conventional cell
Cell: a = 5.254 Å, b = 5.815 Å, c = 6.983 Å, α = 81.66 °, β = 81.99 °, γ = 68.39 °
K ×1 at 0.7959 0.3384 0.4091; neighbours 2 F at 2.59–2.61 Å, 5 O at 2.72–3.26 Å
K ×1 at 0.1414 0.6085 0.6758; neighbours 3 F at 2.61–2.81 Å, 4 O at 2.74–3.14 Å
Li ×1 at 0.4534 0.9154 0.8020; neighbours 1 F at 1.78 Å, 3 O at 1.94–2.05 Å
S ×1 at 0.2040 0.6620 0.1594; neighbours 2 O at 1.46 Å, 1 F at 1.70 Å
S ×1 at 0.8151 0.1860 0.8965; neighbours 2 O at 1.51 Å
O ×1 at 0.0641 0.0923 0.7508; neighbours 1 S at 1.52 Å, 1 Li at 1.98 Å, 3 K at 2.81–3.14 Å
O ×1 at 0.2785 0.4481 0.3081; neighbours 1 S at 1.47 Å, 3 K at 2.72–2.81 Å
O ×1 at 0.4430 0.7238 0.0716; neighbours 1 S at 1.46 Å, 1 Li at 2.05 Å, 1 K at 3.26 Å
O ×1 at 0.5622 0.1976 0.8109; neighbours 1 S at 1.51 Å, 1 Li at 1.94 Å, 2 K at 2.74–3.03 Å
F ×1 at 0.0586 0.8891 0.3118; neighbours 1 S at 1.70 Å, 2 K at 2.61–2.81 Å
F ×1 at 0.6282 0.6888 0.6375; neighbours 1 Li at 1.78 Å, 3 K at 2.59–2.74 Å
Volume 195.4 Å³ per formula unit, formation energy -1.948 eV/atom

UMo12O60
Space group R-3 (No. 148), 219 atoms in the conventional cell
Cell: a = 13.544 Å, c = 22.356 Å
U ×3 at 0.3333 0.6667 0.6667; neighbours 12 O at 2.40–2.51 Å
Mo ×18 at 0.8490 0.2287 0.2965; neighbours 6 O at 1.68–2.30 Å
Mo ×18 at 0.2853 0.4874 0.5415; neighbours 6 O at 1.68–2.31 Å
O ×18 at 0.9748 0.8600 0.8027; neighbours 1 Mo at 1.68 Å
O ×18 at 0.1900 0.3474 0.5415; neighbours 1 Mo at 1.68 Å
O ×18 at 0.4350 0.6459 0.5778; neighbours 3 Mo at 1.96–2.25 Å, 1 U at 2.51 Å
O ×18 at 0.4278 0.4627 0.5536; neighbours 1 O at 1.31 Å, 2 Mo at 2.13 Å
O ×18 at 0.3232 0.4895 0.6424; neighbours 3 Mo at 1.95–2.31 Å, 1 U at 2.40 Å
O ×18 at 0.6460 0.6393 0.5996; neighbours 1 Mo at 1.68 Å
O ×18 at 0.8498 0.1208 0.3328; neighbours 1 Mo at 1.68 Å
O ×18 at 0.5718 0.6305 0.4621; neighbours 1 O at 1.31 Å
O ×18 at 0.0410 0.9706 0.3431; neighbours 2 O at 1.44 Å
O ×18 at 0.0071 0.0990 0.5133; neighbours 2 O at 1.43 Å
Volume 1183.9 Å³ per formula unit, formation energy -1.107 eV/atom